# Relaxed crystal structure (calculated, from a machine-learned potential, ±0.03 eV/atom)

Ba2MgV2S6
Space group P1 (No. 1), 11 atoms in the conventional cell
Cell: a = 6.120 Å, b = 6.714 Å, c = 6.984 Å, α = 118.66 °, β = 103.92 °, γ = 90.27 °
Ba ×1 at 0.3401 0.6020 0.2038; neighbours 9 S at 3.02–3.74 Å
Ba ×1 at 0.7338 0.3518 0.7037; neighbours 11 S at 3.00–4.03 Å
Mg ×1 at 0.9396 0.7510 0.4997; neighbours 5 S at 2.38–2.57 Å
V ×1 at 0.4761 0.9992 0.9964; neighbours 6 S at 2.35–2.56 Å
V ×1 at 0.9917 0.0045 0.0074; neighbours 6 S at 2.31–2.52 Å
S ×1 at 0.1803 0.1301 0.7921; neighbours 2 V at 2.46–2.52 Å, 1 Mg at 2.52 Å, 3 Ba at 3.02–3.99 Å
S ×1 at 0.6450 0.8429 0.6853; neighbours 1 Mg at 2.38 Å, 2 V at 2.41–2.47 Å, 3 Ba at 3.02–3.40 Å
S ×1 at 0.7872 0.8358 0.1734; neighbours 2 V at 2.48–2.56 Å, 1 Mg at 2.57 Å, 4 Ba at 3.25–3.76 Å
S ×1 at 0.7902 0.3401 0.1732; neighbours 2 V at 2.48–2.56 Å, 1 Mg at 2.57 Å, 4 Ba at 3.25–3.77 Å
S ×1 at 0.3187 0.1538 0.3052; neighbours 2 V at 2.31–2.35 Å, 3 Ba at 3.00–3.43 Å
S ×1 at 0.1780 0.6646 0.7933; neighbours 2 V at 2.46–2.51 Å, 1 Mg at 2.53 Å, 3 Ba at 3.03–4.03 Å
Volume 242.0 Å³ per formula unit, formation energy -1.602 eV/atom

---

# Relaxed crystal structures (±0.05 eV/atom)

MgLu2Cd
Space group Fm-3m (No. 225), 16 atoms in the conventional cell
Cell: a = 7.320 Å
Lu ×8 at 0.7500 0.2500 0.2500; neighbours 4 Cd at 3.17 Å, 4 Mg at 3.17 Å, 6 Lu at 3.66 Å
Mg ×4 at 0.0000 0.0000 0.5000; neighbours 8 Lu at 3.17 Å
Cd ×4 at 0.0000 0.0000 0.0000; neighbours 8 Lu at 3.17 Å
Volume 98.1 Å³ per formula unit, formation energy -0.190 eV/atom
Same arrangement of atoms: LiHo2Tc, LiDy2Tc, Sc2ZnTl, Er2AgZn

CeSe2
Space group P1 (No. 1), 12 atoms in the conventional cell
Cell: a = 5.887 Å, b = 7.656 Å, c = 9.396 Å, α = 66.34 °, β = 83.84 °, γ = 68.15 °
Ce ×1 at 0.7981 0.2485 0.8717; neighbours 7 Se at 2.84–3.35 Å
Ce ×1 at 0.2037 0.4102 0.1367; neighbours 7 Se at 2.92–3.33 Å
Ce ×1 at 0.5446 0.8751 0.8389; neighbours 8 Se at 2.84–3.35 Å
Ce ×1 at 0.5048 0.5964 0.3895; neighbours 7 Se at 2.78–3.21 Å
Se ×1 at 0.6025 0.9635 0.1441; neighbours 1 Se at 2.48 Å, 4 Ce at 3.04–3.33 Å
Se ×1 at 0.3303 0.2468 0.4889; neighbours 1 Se at 2.38 Å, 3 Ce at 2.99–3.35 Å
Se ×1 at 0.6886 0.4554 0.1054; neighbours 5 Ce at 2.95–3.21 Å
Se ×1 at 0.7488 0.1454 0.5646; neighbours 1 Se at 2.38 Å, 3 Ce at 2.99–3.35 Å
Se ×1 at 0.5936 0.6558 0.6478; neighbours 3 Ce at 2.78–2.84 Å
Se ×1 at 0.0717 0.8232 0.8961; neighbours 4 Ce at 2.92–3.06 Å
Se ×1 at 0.2701 0.2826 0.8727; neighbours 4 Ce at 2.89–3.06 Å
Se ×1 at 0.9620 0.6878 0.3123; neighbours 1 Se at 2.48 Å, 3 Ce at 2.97–3.11 Å
Volume 89.9 Å³ per formula unit, formation energy -1.714 eV/atom

LaHoIn2
Space group Fm-3m (No. 225), 16 atoms in the conventional cell
Cell: a = 7.630 Å
La ×4 at 0.5000 0.0000 0.5000; neighbours 8 In at 3.30 Å, 6 Ho at 3.82 Å
Ho ×4 at 0.5000 0.0000 0.0000; neighbours 8 In at 3.30 Å, 6 La at 3.82 Å
In ×8 at 0.7500 0.2500 0.7500; neighbours 4 Ho at 3.30 Å, 4 La at 3.30 Å
Volume 111.1 Å³ per formula unit, formation energy -0.581 eV/atom
Same arrangement of atoms: ScZnHg2, PrEuHg2, YAu2Cd, EuCdHg2

Ti2C
Space group R-3m (No. 166), 9 atoms in the conventional cell
Cell: a = 3.071 Å, c = 14.396 Å
Ti ×6 at 0.3333 0.6667 0.9127; neighbours 3 C at 2.11 Å, 12 Ti at 2.89–3.08 Å
C ×3 at 0.6667 0.3333 0.8333; neighbours 6 Ti at 2.11 Å
Volume 39.2 Å³ per formula unit, formation energy -0.675 eV/atom
Same arrangement of atoms: Tm2C